## Relaxed crystal structures (calculated, ±5 kJ/mol per atom)

B5NO12
Space group Pc (No. 7), 36 atoms in the conventional cell
Cell: a = 7.261 Å, b = 8.648 Å, c = 9.646 Å, β = 128.09 °
B ×2 at 0.2049 0.8170 0.6395; neighbours 4 O at 1.45–1.53 Å
B ×2 at 0.0991 0.0644 0.4971; neighbours 3 O at 1.30–1.52 Å
B ×2 at 0.3747 0.0575 0.7958; neighbours 3 O at 1.34–1.39 Å
B ×2 at 0.0264 0.5710 0.5432; neighbours 3 O at 1.32–1.44 Å
B ×2 at 0.3034 0.6402 0.5073; neighbours 3 O at 1.33–1.39 Å
N ×2 at 0.8635 0.2945 0.3430; neighbours 2 O at 1.24–1.30 Å
O ×2 at 0.0445 0.9187 0.4766; neighbours 2 B at 1.30–1.53 Å
O ×2 at 0.2769 0.1400 0.6416; neighbours 2 B at 1.35–1.39 Å
O ×2 at 0.3178 0.9104 0.7968; neighbours 2 B at 1.34–1.45 Å
O ×2 at 0.0576 0.6978 0.6318; neighbours 2 B at 1.32–1.45 Å
O ×2 at 0.1331 0.5359 0.4701; neighbours 2 B at 1.36–1.39 Å
O ×2 at 0.3796 0.7515 0.6273; neighbours 2 B at 1.33–1.46 Å
O ×2 at 0.9348 0.1660 0.3366; neighbours 1 N at 1.24 Å, 1 B at 1.52 Å
O ×2 at 0.5267 0.1271 0.9585; neighbours 1 B at 1.38 Å, 1 O at 1.43 Å
O ×2 at 0.8519 0.4644 0.5118; neighbours 1 O at 1.42 Å, 1 B at 1.44 Å
O ×2 at 0.3647 0.6227 0.3972; neighbours 1 B at 1.39 Å, 1 O at 1.44 Å
O ×2 at 0.9126 0.3131 0.4961; neighbours 1 N at 1.30 Å, 1 O at 1.42 Å
O ×2 at 0.5659 0.2876 0.9501; neighbours 2 O at 1.43 Å
Volume 238.4 Å³ per formula unit, formation energy -2715 kJ/mol

---

VBP2NO9
Space group P2_1/c (No. 14), 56 atoms in the conventional cell
Cell: a = 9.216 Å, b = 8.531 Å, c = 9.373 Å, β = 104.26 °
V ×4 at 0.2859 0.3789 0.5634; neighbours 6 O at 1.67–1.98 Å
B ×4 at 0.1624 0.9581 0.7839; neighbours 4 O at 1.42–1.56 Å
P ×4 at 0.4265 0.0779 0.7920; neighbours 4 O at 1.49–1.55 Å
P ×4 at 0.0808 0.2674 0.7800; neighbours 4 O at 1.52–1.54 Å
N ×4 at 0.3145 0.8811 0.4519
O ×4 at 0.1949 0.9795 0.9543; neighbours 1 B at 1.56 Å, 1 V at 1.67 Å
O ×4 at 0.9169 0.3161 0.7582; neighbours 1 B at 1.42 Å, 1 P at 1.53 Å
O ×4 at 0.1539 0.3741 0.6874; neighbours 1 P at 1.52 Å, 1 V at 1.88 Å
O ×4 at 0.4199 0.1442 0.9447; neighbours 1 P at 1.55 Å, 1 V at 1.86 Å
O ×4 at 0.1611 0.2763 0.9418; neighbours 1 P at 1.52 Å, 1 V at 1.93 Å
O ×4 at 0.3077 0.9453 0.7561; neighbours 1 B at 1.43 Å, 1 P at 1.55 Å
O ×4 at 0.0770 0.0966 0.7244; neighbours 1 B at 1.45 Å, 1 P at 1.54 Å
O ×4 at 0.4192 0.5069 0.6947; neighbours 1 P at 1.52 Å, 1 V at 1.86 Å
O ×4 at 0.3950 0.2006 0.6754; neighbours 1 P at 1.49 Å, 1 V at 1.98 Å
Volume 178.6 Å³ per formula unit, formation energy -2564 kJ/mol

---

Pb3B3NO10
Space group Pnma (No. 62), 68 atoms in the conventional cell
Cell: a = 10.270 Å, b = 7.887 Å, c = 11.118 Å
B ×4 at 0.6552 0.7500 0.3045; neighbours 4 O at 1.47 Å
B ×8 at 0.6235 0.9028 0.4966; neighbours 3 O at 1.36–1.39 Å
Pb ×8 at 0.0846 0.0194 0.7331; neighbours 6 O at 2.26–3.07 Å
Pb ×4 at 0.7767 0.2500 0.5370; neighbours 4 O at 2.27–2.74 Å
N ×4 at 0.8852 0.7500 0.5898; neighbours 3 O at 1.25 Å
O ×8 at 0.6520 0.9058 0.3769; neighbours 2 B at 1.36–1.47 Å, 2 Pb at 2.97–3.03 Å
O ×4 at 0.5448 0.7500 0.2203; neighbours 1 B at 1.47 Å, 3 Pb at 2.26–2.74 Å
O ×4 at 0.7767 0.7500 0.2347; neighbours 1 B at 1.47 Å, 3 Pb at 2.27–2.34 Å
O ×8 at 0.6208 0.0478 0.5627; neighbours 1 B at 1.36 Å, 2 Pb at 2.28–2.31 Å
O ×4 at 0.6046 0.7500 0.5563; neighbours 2 B at 1.39 Å
O ×4 at 0.8670 0.7500 0.7008; neighbours 1 N at 1.25 Å
O ×8 at 0.8969 0.8877 0.5341; neighbours 1 N at 1.26 Å, 1 Pb at 3.07 Å
Volume 225.1 Å³ per formula unit, formation energy -2831 kJ/mol

---

ScBN2
Space group P6_3/mmc (No. 194), 8 atoms in the conventional cell
Cell: a = 3.322 Å, c = 9.763 Å
Sc ×2 at 0.0000 0.0000 0.0000; neighbours 6 N at 2.22 Å
B ×2 at 0.6667 0.3333 0.2500; neighbours 2 N at 1.33 Å
N ×4 at 0.6667 0.3333 0.1135; neighbours 1 B at 1.33 Å, 3 Sc at 2.22 Å
Volume 46.7 Å³ per formula unit, formation energy -574 kJ/mol

---

SrB2N2
Space group R-3m (No. 166), 15 atoms in the conventional cell
Cell: a = 3.980 Å, c = 20.088 Å
Sr ×3 at 0.3333 0.6667 0.6667; neighbours 6 N at 2.62 Å
B ×6 at 0.0000 0.0000 0.5407; neighbours 1 N at 1.27 Å, 1 B at 1.64 Å
N ×6 at 0.0000 0.0000 0.6040; neighbours 1 B at 1.27 Å, 3 Sr at 2.62 Å
Volume 91.8 Å³ per formula unit, formation energy -354 kJ/mol

---

Sr3B3N5
Space group P-1 (No. 2), 22 atoms in the conventional cell
Cell: a = 6.222 Å, b = 6.807 Å, c = 7.504 Å, α = 79.75 °, β = 79.52 °, γ = 88.39 °
Sr ×2 at 0.2835 0.0530 0.3802; neighbours 7 N at 2.55–3.45 Å
Sr ×2 at 0.8909 0.7103 0.1318; neighbours 6 N at 2.48–3.26 Å
Sr ×2 at 0.6591 0.4482 0.7070; neighbours 7 N at 2.62–3.26 Å
B ×2 at 0.4166 0.8956 0.9792; neighbours 3 N at 1.41–1.50 Å, 1 B at 1.88 Å
B ×2 at 0.9129 0.2976 0.4167; neighbours 3 N at 1.40–1.56 Å, 1 B at 1.89 Å
B ×2 at 0.7896 0.2880 0.2060; neighbours 3 N at 1.43–1.50 Å, 1 B at 1.89 Å
N ×2 at 0.0238 0.3218 0.2172; neighbours 2 B at 1.50 Å, 4 Sr at 2.62–2.75 Å
N ×2 at 0.6689 0.3051 0.3913; neighbours 2 B at 1.48–1.56 Å, 5 Sr at 2.71–3.26 Å
N ×2 at 0.5356 0.8999 0.1337; neighbours 2 B at 1.49 Å, 3 Sr at 2.53–2.67 Å
N ×2 at 0.0040 0.7586 0.4209; neighbours 1 B at 1.40 Å, 5 Sr at 2.48–3.26 Å
N ×2 at 0.7066 0.2658 0.0449; neighbours 2 B at 1.41–1.43 Å, 3 Sr at 2.61–3.45 Å
Volume 153.8 Å³ per formula unit, formation energy -1186 kJ/mol

---

Sr3B2N4
Space group Pm-3m (No. 221), 27 atoms in the conventional cell
Cell: a = 7.608 Å
Sr ×8 at 0.7370 0.7370 0.2630; neighbours 6 N at 2.63–2.87 Å
Sr ×1 at 0.0000 0.0000 0.0000; neighbours 6 N at 2.47 Å
B ×3 at 0.0000 0.0000 0.5000; neighbours 2 N at 1.34 Å
B ×3 at 0.5000 0.5000 0.0000; neighbours 2 N at 1.34 Å
N ×6 at 0.5000 0.5000 0.1760; neighbours 1 B at 1.34 Å, 4 Sr at 2.63 Å
N ×6 at 0.0000 0.0000 0.6757; neighbours 1 B at 1.34 Å, 5 Sr at 2.47–2.87 Å
Volume 146.8 Å³ per formula unit, formation energy -1053 kJ/mol

---

Sr3BN3
Space group P6_3/m (No. 176), 14 atoms in the conventional cell
Cell: a = 7.198 Å, c = 5.244 Å
Sr ×6 at 0.6297 0.7094 0.7500; neighbours 5 N at 2.44–2.85 Å
B ×2 at 0.3333 0.6667 0.2500; neighbours 3 N at 1.54 Å
N ×6 at 0.5581 0.6913 0.2500; neighbours 1 B at 1.54 Å, 5 Sr at 2.44–2.85 Å
Volume 117.6 Å³ per formula unit, formation energy -607 kJ/mol
Same arrangement of atoms: Ba3CoN3, Sr3FeN3, Sr3MnN3, Ba3BN3

---

## Relaxed crystal structures (±1.5 kcal/mol per atom)

### Sr3B2N4
Space group C2/c (No. 15), 36 atoms in the conventional cell
Cell: a = 9.493 Å, b = 7.290 Å, c = 7.630 Å, β = 91.53 °
Sr ×8 at 0.3756 0.3914 0.4072
Sr ×4 at 0.0000 0.5649 0.7500
B ×8 at 0.2709 0.2715 0.8788
N ×8 at 0.8713 0.7341 0.0378
N ×8 at 0.3086 0.3155 0.7066
Volume 132.0 Å³ per formula unit, formation energy -216 kcal/mol

---

### Ta2BN3
Space group P6/mmm (No. 191), 6 atoms in the conventional cell
Cell: a = 5.409 Å, c = 2.790 Å
Ta ×2 at 0.6667 0.3333 0.5000
B ×1 at 0.0000 0.0000 0.0000
N ×3 at 0.0000 0.5000 0.0000
Volume 70.7 Å³ per formula unit, formation energy -13 kcal/mol

---

### UBN
Space group Cmcm (No. 63), 12 atoms in the conventional cell
Cell: a = 3.613 Å, b = 11.808 Å, c = 3.280 Å
U ×4 at 0.0000 0.1369 0.2500
B ×4 at 0.0000 0.4659 0.2500
N ×4 at 0.0000 0.3375 0.2500
Volume 35.0 Å³ per formula unit, formation energy -84 kcal/mol

---

### W4BN9
Space group P6_3 (No. 173), 28 atoms in the conventional cell
Cell: a = 8.480 Å, c = 4.800 Å
B ×2 at 0.0000 0.0000 0.4767
W ×6 at 0.3161 0.3524 0.6702
W ×2 at 0.6667 0.3333 0.6675
N ×6 at 0.1031 0.2007 0.4739
N ×6 at 0.7789 0.2183 0.4825
N ×6 at 0.5488 0.1070 0.9435
Volume 149.5 Å³ per formula unit, formation energy -11 kcal/mol

---

### Zr4BN3
Space group Pm-3m (No. 221), 8 atoms in the conventional cell
Cell: a = 4.631 Å
Zr ×3 at 0.0000 0.5000 0.5000
Zr ×1 at 0.0000 0.0000 0.0000
B ×1 at 0.5000 0.5000 0.5000
N ×3 at 0.5000 0.0000 0.0000
Volume 99.3 Å³ per formula unit, formation energy -298 kcal/mol

---

### Na3B20
Space group Cmmm (No. 65), 46 atoms in the conventional cell
Cell: a = 5.670 Å, b = 18.616 Å, c = 4.133 Å
Na ×4 at 0.0000 0.1360 0.5000
Na ×2 at 0.5000 0.0000 0.5000
B ×4 at 0.5000 0.2561 0.0000
B ×8 at 0.2286 0.2975 0.0000
B ×8 at 0.0000 0.3264 0.7075
B ×4 at 0.0000 0.0000 0.7013
B ×8 at 0.6555 0.4531 0.0000
B ×8 at 0.8499 0.3846 0.0000
Volume 218.1 Å³ per formula unit, formation energy -22 kcal/mol